# Crystal structures of Sr2Cu3Pb2NdO8 (calculated, machine-learned potential, ±10 kJ/mol)

a) P2/m, 230.7 Å³ per formula unit, energy above the lowest 0.0 kJ/mol
   Sr: 9 O at 2.56–2.77 Å
   Nd: 8 O at 2.44 Å
   Cu: 2 to 5 O at 1.86–2.26 Å
   Pb: 5 O at 2.13–3.03 Å
   O: 0 to 4 Pb at 2.13–3.03 Å, 1 to 2 Cu at 1.86–2.26 Å, 1 to 4 Sr at 2.56–2.77 Å, 0 to 2 Nd at 2.44 Å
b) P4/mmm, 229.9 Å³ per formula unit, energy above the lowest 9.5 kJ/mol
   Sr: 9 O at 2.53–2.75 Å
   Nd: 8 O at 2.44 Å
   Cu: 2 to 5 O at 1.85–2.27 Å
   Pb: 5 O at 2.12–2.70 Å
   O: 1 to 2 Cu at 1.85–2.27 Å, 1 to 4 Sr at 2.53–2.75 Å, 0 to 4 Pb at 2.12–2.70 Å, 0 to 2 Nd at 2.44 Å